Crystal structure (calculated, machine-learned potential, ±0.03 eV per atom)

Na2CaZr2Si10O27
Space group Cc (No. 9), 168 atoms in the conventional cell
Cell: a = 10.131 Å, b = 15.109 Å, c = 18.791 Å, β = 105.04 °
Na ×4 at 0.0438 0.0035 0.4106; neighbours 4 O at 2.33–2.71 Å
Na ×4 at 0.9619 0.9985 0.0926; neighbours 4 O at 2.34–2.69 Å
Ca ×4 at 0.5037 0.8766 0.5031; neighbours 5 O at 2.25–2.63 Å
Zr ×4 at 0.2660 0.2369 0.4977; neighbours 6 O at 1.99–2.19 Å
Zr ×4 at 0.7398 0.2369 0.5066; neighbours 6 O at 2.00–2.19 Å
Si ×4 at 0.5468 0.6952 0.1141; neighbours 4 O at 1.60–1.66 Å
Si ×4 at 0.5557 0.3068 0.1106; neighbours 4 O at 1.61–1.66 Å
Si ×4 at 0.4593 0.3065 0.3906; neighbours 4 O at 1.60–1.66 Å
Si ×4 at 0.4497 0.6946 0.3936; neighbours 4 O at 1.61–1.66 Å
Si ×4 at 0.5027 0.7859 0.2540; neighbours 4 O at 1.60 Å
Si ×4 at 0.5030 0.2156 0.2505; neighbours 4 O at 1.60 Å
Si ×4 at 0.7021 0.8953 0.3698; neighbours 4 O at 1.61–1.64 Å
Si ×4 at 0.6917 0.0969 0.3677; neighbours 4 O at 1.60–1.64 Å
Si ×4 at 0.3040 0.1059 0.1352; neighbours 4 O at 1.60–1.63 Å
Si ×4 at 0.3137 0.9042 0.1362; neighbours 4 O at 1.60–1.64 Å
O ×4 at 0.6453 0.9950 0.3587; neighbours 2 Si at 1.61 Å
O ×4 at 0.3602 0.0061 0.1454; neighbours 2 Si at 1.60 Å
O ×4 at 0.6619 0.8530 0.4401; neighbours 1 Si at 1.61 Å, 1 Zr at 2.18 Å, 1 Ca at 2.25 Å
O ×4 at 0.8679 0.8992 0.3821; neighbours 2 Si at 1.64–1.66 Å, 1 Na at 2.33 Å
O ×4 at 0.6375 0.8403 0.2957; neighbours 2 Si at 1.61 Å
O ×4 at 0.6552 0.1373 0.4389; neighbours 1 Si at 1.60 Å, 1 Zr at 2.01 Å
O ×4 at 0.8574 0.1027 0.3793; neighbours 2 Si at 1.64–1.66 Å, 1 Na at 2.36 Å
O ×4 at 0.6194 0.1477 0.2928; neighbours 2 Si at 1.60 Å
O ×4 at 0.3682 0.1607 0.2095; neighbours 2 Si at 1.61 Å
O ×4 at 0.3449 0.1486 0.0653; neighbours 1 Si at 1.61 Å, 1 Zr at 2.18 Å, 1 Ca at 2.25 Å
O ×4 at 0.1382 0.1026 0.1224; neighbours 2 Si at 1.63–1.66 Å, 1 Na at 2.34 Å
O ×4 at 0.3867 0.8536 0.2111; neighbours 2 Si at 1.60 Å
O ×4 at 0.3491 0.8636 0.0648; neighbours 1 Si at 1.60 Å, 1 Zr at 2.01 Å
O ×4 at 0.1480 0.8987 0.1250; neighbours 2 Si at 1.64–1.66 Å, 1 Na at 2.37 Å
O ×4 at 0.4658 0.2835 0.3075; neighbours 2 Si at 1.60–1.62 Å
O ×4 at 0.4435 0.7332 0.3128; neighbours 2 Si at 1.60 Å
O ×4 at 0.5412 0.7182 0.1973; neighbours 2 Si at 1.60–1.62 Å
O ×4 at 0.5608 0.2684 0.1913; neighbours 2 Si at 1.60 Å
O ×4 at 0.6297 0.7678 0.0807; neighbours 1 Si at 1.60 Å, 1 Zr at 2.00 Å
O ×4 at 0.6260 0.2370 0.0664; neighbours 1 Si at 1.62 Å, 1 Zr at 2.19 Å, 1 Ca at 2.27 Å
O ×4 at 0.4045 0.3399 0.0682; neighbours 1 Si at 1.61 Å, 1 Zr at 2.11 Å, 1 Na at 2.48 Å
O ×4 at 0.3984 0.6700 0.0634; neighbours 1 Si at 1.60 Å, 1 Zr at 2.11 Å, 1 Na at 2.69 Å
O ×4 at 0.6010 0.6611 0.4353; neighbours 1 Si at 1.61 Å, 1 Zr at 2.11 Å, 1 Na at 2.47 Å
O ×4 at 0.6077 0.3309 0.4418; neighbours 1 Si at 1.60 Å, 1 Zr at 2.11 Å, 1 Na at 2.71 Å
O ×4 at 0.3753 0.2343 0.4234; neighbours 1 Si at 1.60 Å, 1 Zr at 1.99 Å
O ×4 at 0.3803 0.7642 0.4384; neighbours 1 Si at 1.62 Å, 1 Zr at 2.19 Å, 1 Ca at 2.27 Å
O ×4 at 0.4390 0.0401 0.4605; neighbours 1 Ca at 2.63 Å
Volume 694.5 Å³ per formula unit, formation energy -127.31 eV per formula unit